Crystal structures (calculated, machine-learned potential, ±0.03 eV/atom)

### Li2FeP2O7
Space group Imma (No. 74), 48 atoms in the conventional cell
Cell: a = 7.517 Å, b = 12.425 Å, c = 5.837 Å
Li ×8 at 0.1793 0.0000 0.0000
Fe ×4 at 0.7500 0.2500 0.2500
P ×8 at 0.5000 0.1360 0.8882
O ×16 at 0.3319 0.1343 0.0357
O ×4 at 0.0000 0.7500 0.2580
O ×8 at 0.0000 0.0511 0.7920
Volume 136.3 Å³ per formula unit, formation energy -2.436 eV/atom

---

### Li3Fe2P3O12
Space group C2/c (No. 15), 80 atoms in the conventional cell
Cell: a = 11.469 Å, b = 12.338 Å, c = 6.318 Å, β = 114.68 °
Li ×4 at 0.0000 0.7100 0.7500
Li ×4 at 0.0000 0.5000 0.5000
Li ×4 at 0.0000 0.0415 0.2500
Fe ×8 at 0.7139 0.6564 0.1333
P ×8 at 0.2650 0.3960 0.3686
P ×4 at 0.0000 0.2921 0.7500
O ×8 at 0.0451 0.2223 0.9705
O ×8 at 0.7201 0.3238 0.3195
O ×8 at 0.6556 0.5021 0.1017
O ×8 at 0.6648 0.6629 0.3956
O ×8 at 0.1254 0.5846 0.8046
O ×8 at 0.1032 0.3686 0.7389
Volume 203.1 Å³ per formula unit, formation energy -2.394 eV/atom

---

### LiFePO4
Space group Pna2_1 (No. 33), 28 atoms in the conventional cell
Cell: a = 10.047 Å, b = 6.800 Å, c = 4.972 Å
Li ×4 at 0.8438 0.4993 0.2426
Fe ×4 at 0.8455 0.0005 0.2387
P ×4 at 0.9048 0.7473 0.7510
O ×4 at 0.9441 0.2529 0.2031
O ×4 at 0.8731 0.7443 0.0545
O ×4 at 0.8422 0.5658 0.6204
O ×4 at 0.8437 0.9373 0.6358
Volume 84.9 Å³ per formula unit, formation energy -2.340 eV/atom

---

Crystal structures (±3 kJ/mol per atom)

LiFePO4
Space group Pc (No. 7), 28 atoms in the conventional cell
Cell: a = 8.616 Å, b = 5.010 Å, c = 8.406 Å, β = 106.50 °
Li ×2 at 0.0101 0.1756 0.8785; neighbours 4 O at 1.93–2.00 Å
Li ×2 at 0.5041 0.6822 0.7651; neighbours 4 O at 1.91–2.00 Å
Fe ×2 at 0.7566 0.6698 0.5211; neighbours 4 O at 1.98–2.03 Å
Fe ×2 at 0.2595 0.1825 0.6362; neighbours 4 O at 1.97–2.03 Å
P ×2 at 0.1319 0.6899 0.7545; neighbours 4 O at 1.53 Å
P ×2 at 0.6343 0.1881 0.6542; neighbours 4 O at 1.53 Å
O ×2 at 0.1087 0.8220 0.9112; neighbours 1 P at 1.54 Å, 1 Li at 1.95 Å, 1 Fe at 1.97 Å
O ×2 at 0.6417 0.6804 0.9915; neighbours 1 P at 1.54 Å, 1 Li at 1.94 Å, 1 Fe at 2.00 Å
O ×2 at 0.1467 0.3869 0.7781; neighbours 1 P at 1.53 Å, 1 Li at 1.94 Å, 1 Fe at 2.02 Å
O ×2 at 0.2850 0.7984 0.7170; neighbours 1 P at 1.54 Å, 1 Li at 1.91 Å, 1 Fe at 2.03 Å
O ×2 at 0.7855 0.2716 0.7922; neighbours 1 P at 1.54 Å, 1 Li at 1.93 Å, 1 Fe at 2.03 Å
O ×2 at 0.4879 0.2955 0.7056; neighbours 1 P at 1.54 Å, 1 Fe at 1.97 Å, 1 Li at 2.00 Å
O ×2 at 0.6216 0.8842 0.6338; neighbours 1 P at 1.53 Å, 1 Li at 1.98 Å, 1 Fe at 2.01 Å
O ×2 at 0.9877 0.7674 0.6070; neighbours 1 P at 1.54 Å, 1 Fe at 1.98 Å, 1 Li at 2.00 Å
Volume 87.0 Å³ per formula unit, formation energy -1585 kJ/mol

LiFePO4
Space group Pna2_1 (No. 33), 28 atoms in the conventional cell
Cell: a = 9.968 Å, b = 4.969 Å, c = 6.810 Å
Li ×4 at 0.6548 0.6982 0.2873; neighbours 4 O at 1.94–1.97 Å
Fe ×4 at 0.8478 0.2010 0.2867; neighbours 4 O at 1.98–2.04 Å
P ×4 at 0.9057 0.6925 0.0365; neighbours 4 O at 1.54 Å
O ×4 at 0.1207 0.6130 0.5321; neighbours 1 P at 1.54 Å, 1 Li at 1.94 Å, 1 Fe at 1.99 Å
O ×4 at 0.1571 0.1818 0.3522; neighbours 1 P at 1.54 Å, 1 Li at 1.94 Å, 1 Fe at 2.04 Å
O ×4 at 0.5566 0.7448 0.0395; neighbours 1 P at 1.54 Å, 1 Li at 1.96 Å, 1 Fe at 1.98 Å
O ×4 at 0.1594 0.1953 0.7240; neighbours 1 P at 1.54 Å, 1 Li at 1.97 Å, 1 Fe at 2.02 Å
Volume 84.3 Å³ per formula unit, formation energy -1585 kJ/mol

Li2FeP2O7
Space group Imma (No. 74), 48 atoms in the conventional cell
Cell: a = 6.749 Å, b = 12.860 Å, c = 6.796 Å
Li ×8 at 0.2500 0.4798 0.2500; neighbours 4 O at 1.96–2.03 Å
Fe ×4 at 0.7500 0.7500 0.7500; neighbours 4 O at 1.98 Å
P ×8 at 0.5000 0.6391 0.0685; neighbours 4 O at 1.49–1.61 Å
O ×4 at 0.0000 0.2500 0.6776; neighbours 2 P at 1.61 Å
O ×8 at 0.0000 0.5561 0.2783; neighbours 1 P at 1.49 Å, 2 Li at 1.96 Å
O ×16 at 0.1858 0.3627 0.4390; neighbours 1 P at 1.53 Å, 1 Fe at 1.98 Å, 1 Li at 2.03 Å
Volume 147.5 Å³ per formula unit, formation energy -2790 kJ/mol